Relaxed crystal structures (computed, from a machine-learned potential, ±5 kJ/mol per atom)

### Mn7FeCl3O10
Space group Fm-3m (No. 225), 168 atoms in the conventional cell
Cell: a = 13.078 Å
Mn ×48 at 0.6759 0.5000 0.3241; neighbours 4 O at 1.86–1.92 Å, 1 Mn at 2.74 Å, 2 Cl at 2.84 Å
Mn ×4 at 0.0000 0.0000 0.0000; neighbours 6 Cl at 2.58 Å
Mn ×4 at 0.5000 0.0000 0.0000; neighbours 8 O at 2.28 Å
Fe ×8 at 0.2500 0.2500 0.7500; neighbours 6 O at 2.02 Å
Cl ×24 at 0.8028 0.0000 0.0000; neighbours 5 Mn at 2.58–2.84 Å
O ×48 at 0.9042 0.7500 0.2500; neighbours 2 Mn at 1.86 Å, 1 Fe at 2.02 Å
O ×32 at 0.8994 0.6006 0.1006; neighbours 4 Mn at 1.92–2.28 Å
Volume 279.6 Å³ per formula unit, formation energy -3910 kJ/mol

---

### MgMoW2Te2Se2S2
Space group Cm (No. 8), 20 atoms in the conventional cell
Cell: a = 5.739 Å, b = 3.313 Å, c = 32.915 Å, β = 93.56 °
Mg ×2 at 0.2688 0.0000 0.7716; neighbours 1 S at 2.71 Å, 1 Se at 2.82 Å
Te ×2 at 0.3343 0.5000 0.4858; neighbours 3 W at 2.69 Å
Te ×2 at 0.2934 0.5000 0.3710; neighbours 3 W at 2.68 Å
Mo ×2 at 0.3880 0.5000 0.6352; neighbours 6 Se at 2.53 Å
W ×2 at 0.6475 0.0000 0.9001; neighbours 6 S at 2.43 Å
W ×2 at 0.1472 0.0000 0.4283; neighbours 6 Te at 2.68 Å, 6 W at 3.31 Å
Se ×2 at 0.2034 0.0000 0.5849; neighbours 3 Mo at 2.53 Å
Se ×2 at 0.2393 0.0000 0.6857; neighbours 3 Mo at 2.53 Å, 1 Mg at 2.82 Å
S ×2 at 0.3305 0.0000 0.9460; neighbours 3 W at 2.43 Å
S ×2 at 0.2977 0.0000 0.8540; neighbours 3 W at 2.44 Å, 1 Mg at 2.71 Å
Volume 312.4 Å³ per formula unit, formation energy -430 kJ/mol

---

### Li4V3P8O29
Space group P1 (No. 1), 88 atoms in the conventional cell
Cell: a = 9.424 Å, b = 9.571 Å, c = 14.270 Å, α = 87.35 °, β = 87.13 °, γ = 60.84 °
Li: neighbours 3 to 4 O at 1.81–2.30 Å
V: neighbours 6 O at 1.75–2.06 Å
P: neighbours 4 O at 1.45–1.63 Å
O: neighbours 1 to 2 P at 1.45–1.63 Å, 0 to 3 Li at 1.81–2.30 Å, 0 to 1 V at 1.75–2.06 Å
Volume 561.1 Å³ per formula unit, formation energy -10273 kJ/mol

---

### Bi2OF2
Space group P1 (No. 1), 5 atoms in the conventional cell
Cell: a = 3.298 Å, b = 4.596 Å, c = 7.583 Å, α = 72.36 °, β = 86.72 °, γ = 89.72 °
Bi ×1 at 0.9494 0.3621 0.2765; neighbours 1 O at 2.05 Å, 2 F at 2.32 Å
Bi ×1 at 0.0023 0.6383 0.7232; neighbours 1 O at 2.06 Å, 2 F at 2.32 Å
O ×1 at 0.1223 0.5002 0.9991; neighbours 2 Bi at 2.05 Å
F ×1 at 0.9832 0.1589 0.6812; neighbours 2 Bi at 2.32 Å
F ×1 at 0.9428 0.8406 0.3200; neighbours 2 Bi at 2.32 Å
Volume 109.3 Å³ per formula unit, formation energy -668 kJ/mol

---

### Na2NiS2O14
Space group P2_1/c (No. 14), 38 atoms in the conventional cell
Cell: a = 6.371 Å, b = 12.629 Å, c = 6.664 Å, β = 116.99 °
Na ×4 at 0.5727 0.3802 0.3459; neighbours 7 O at 2.31–2.90 Å
Ni ×2 at 0.0000 0.5000 0.0000; neighbours 6 O at 1.85–1.90 Å
S ×4 at 0.7760 0.6310 0.3775; neighbours 4 O at 1.43–1.65 Å
O ×4 at 0.7124 0.5376 0.1847; neighbours 1 O at 1.42 Å, 1 S at 1.65 Å, 1 Na at 2.60 Å
O ×4 at 0.6326 0.7199 0.2610; neighbours 1 S at 1.43 Å, 1 Na at 2.34 Å
O ×4 at 0.6986 0.9274 0.0196; neighbours 1 S at 1.45 Å, 2 Na at 2.36–2.65 Å
O ×4 at 0.1223 0.8704 0.4554; neighbours 1 O at 1.27 Å, 1 Ni at 1.89 Å
O ×4 at 0.0255 0.6489 0.4745; neighbours 1 S at 1.44 Å, 1 Na at 2.31 Å
O ×4 at 0.7525 0.5750 0.0039; neighbours 1 O at 1.42 Å, 1 Ni at 1.85 Å, 1 Na at 2.38 Å
O ×4 at 0.2056 0.6115 0.1653; neighbours 1 O at 1.27 Å, 1 Ni at 1.90 Å, 1 Na at 2.90 Å
Volume 238.9 Å³ per formula unit, formation energy -1794 kJ/mol

---

### EuGa2Sb2
Space group Pnma (No. 62), 20 atoms in the conventional cell
Cell: a = 18.203 Å, b = 4.289 Å, c = 6.695 Å
Eu ×4 at 0.8850 0.2500 0.7203; neighbours 6 Ga at 3.21–3.70 Å, 7 Sb at 3.38–3.97 Å, 2 Eu at 4.29 Å
Ga ×4 at 0.7081 0.2500 0.5327; neighbours 1 Ga at 2.51 Å, 3 Sb at 2.68 Å, 3 Eu at 3.44 Å
Ga ×4 at 0.0707 0.2500 0.9443; neighbours 1 Ga at 2.51 Å, 3 Sb at 2.67–2.86 Å, 3 Eu at 3.21–3.70 Å
Sb ×4 at 0.7118 0.2500 0.9331; neighbours 3 Ga at 2.68 Å, 3 Eu at 3.38–3.46 Å
Sb ×4 at 0.9684 0.2500 0.2688; neighbours 3 Ga at 2.67–2.86 Å, 4 Eu at 3.38–3.97 Å
Volume 130.7 Å³ per formula unit, formation energy -295 kJ/mol